Relaxed crystal structures (calculated, ±5 kJ/mol per atom)

HfZn3
Space group P6_3/mmc (No. 194), 8 atoms in the conventional cell
Cell: a = 5.796 Å, c = 4.368 Å
Hf ×2 at 0.3333 0.6667 0.7500
Zn ×6 at 0.1593 0.3186 0.2500
Volume 63.5 Å³ per formula unit, formation energy -80 kJ/mol

Co2O3F
Space group Cmce (No. 64), 48 atoms in the conventional cell
Cell: a = 5.818 Å, b = 11.969 Å, c = 6.264 Å
Co ×8 at 0.5000 0.6254 0.2259
Co ×8 at 0.7500 0.6244 0.7500
O ×8 at 0.7500 0.7768 0.7500
O ×8 at 0.5000 0.3766 0.0632
O ×8 at 0.2500 0.4726 0.7500
F ×8 at 0.5000 0.8738 0.0282
Volume 54.5 Å³ per formula unit, formation energy -712 kJ/mol

---

Relaxed crystal structures (±1.2 kcal/mol per atom)

NaHO
Space group P2_1/m (No. 11), 6 atoms in the conventional cell
Cell: a = 3.377 Å, b = 3.367 Å, c = 5.757 Å, β = 105.73 °
Na ×2; neighbours 5 O at 2.29–2.42 Å
H ×2; neighbours 1 O at 0.96 Å
O ×2; neighbours 1 H at 0.96 Å, 5 Na at 2.29–2.42 Å
Volume 31.5 Å³ per formula unit, formation energy -105 kcal/mol

MgTi8O16
Space group P-1 (No. 2), 25 atoms in the conventional cell
Cell: a = 5.266 Å, b = 5.530 Å, c = 9.166 Å, α = 91.51 °, β = 91.82 °, γ = 90.42 °
Mg ×1; neighbours 6 O at 1.91–2.10 Å
Ti ×2; neighbours 6 O at 1.79–2.27 Å
Ti ×2; neighbours 6 O at 1.91–2.12 Å, 2 Ti at 2.77–2.87 Å
Ti ×2; neighbours 6 O at 1.82–2.21 Å
Ti ×2; neighbours 6 O at 1.86–2.11 Å, 1 Ti at 2.87 Å
O ×2; neighbours 3 Ti at 2.00–2.18 Å, 1 Mg at 2.10 Å
O ×2; neighbours 3 Ti at 1.79–2.12 Å
O ×2; neighbours 3 Ti at 1.89–2.11 Å
O ×2; neighbours 3 Ti at 1.82–2.12 Å
O ×2; neighbours 3 Ti at 1.86–2.04 Å
O ×2; neighbours 3 Ti at 1.85–2.27 Å, 1 Mg at 2.05 Å
O ×2; neighbours 3 Ti at 1.86–2.00 Å
O ×2; neighbours 3 Ti at 1.87–2.21 Å, 1 Mg at 1.91 Å
Volume 266.7 Å³ per formula unit, formation energy -1840 kcal/mol

Nd4Zr3TiO14
Space group R-3m (No. 166), 66 atoms in the conventional cell
Cell: a = 7.442 Å, c = 18.269 Å
Nd ×3; neighbours 8 O at 2.30–2.55 Å
Nd ×9; neighbours 8 O at 2.28–2.61 Å
Zr ×9; neighbours 6 O at 2.08 Å
Ti ×3; neighbours 6 O at 1.97 Å
O ×6; neighbours 4 Nd at 2.28–2.30 Å
O ×18; neighbours 2 Zr at 2.08 Å, 2 Nd at 2.49–2.55 Å
O ×18; neighbours 1 Ti at 1.97 Å, 1 Zr at 2.09 Å, 2 Nd at 2.61 Å
Volume 292.1 Å³ per formula unit, formation energy -1915 kcal/mol

V6O13
Space group Ama2 (No. 40), 76 atoms in the conventional cell
Cell: a = 3.701 Å, b = 19.659 Å, c = 11.872 Å
V ×4; neighbours 6 O at 1.65–2.23 Å
V ×4; neighbours 6 O at 1.65–2.17 Å
V ×4; neighbours 6 O at 1.86–1.98 Å
V ×4; neighbours 6 O at 1.64–2.27 Å
V ×4; neighbours 6 O at 1.65–2.23 Å
V ×4; neighbours 6 O at 1.64–2.25 Å
O ×4; neighbours 2 V at 1.65–1.96 Å
O ×4; neighbours 2 V at 1.64–1.98 Å
O ×4; neighbours 3 V at 1.86–2.17 Å
O ×4; neighbours 4 V at 1.91–2.25 Å
O ×4; neighbours 3 V at 1.90–1.93 Å
O ×4; neighbours 4 V at 1.92–2.23 Å
O ×4; neighbours 4 V at 1.91–2.27 Å
O ×4; neighbours 4 V at 1.92–2.23 Å
O ×4; neighbours 2 V at 1.67–1.91 Å
O ×4; neighbours 2 V at 1.65–1.93 Å
O ×4; neighbours 2 V at 1.64–1.97 Å
O ×4; neighbours 2 V at 1.68–1.90 Å
O ×4; neighbours 2 V at 1.65–1.98 Å
Volume 215.9 Å³ per formula unit, formation energy -1063 kcal/mol

Na11B21Br2O36
Space group C2/c (No. 15), 280 atoms in the conventional cell
Cell: a = 15.675 Å, b = 8.916 Å, c = 23.990 Å, β = 101.05 °
Na ×8; neighbours 6 O at 2.30–2.57 Å, 1 Br at 3.38 Å
Na ×8; neighbours 6 O at 2.26–3.00 Å, 1 Br at 3.30 Å
Na ×8; neighbours 5 O at 2.26–2.99 Å, 2 Br at 2.87–3.18 Å
Na ×8; neighbours 4 O at 2.18–2.56 Å, 1 Br at 2.78 Å
Na ×8; neighbours 6 O at 2.33–2.77 Å, 1 Br at 3.03 Å
Na ×4; neighbours 4 O at 2.27–2.33 Å, 2 Br at 3.27 Å
B ×8; neighbours 4 O at 1.43–1.49 Å
B ×8; neighbours 4 O at 1.42–1.51 Å
B ×8; neighbours 3 O at 1.35–1.40 Å
B ×8; neighbours 4 O at 1.45–1.49 Å
B ×8; neighbours 3 O at 1.35–1.39 Å
B ×4; neighbours 4 O at 1.43–1.52 Å
B ×8; neighbours 3 O at 1.36–1.38 Å
B ×8; neighbours 4 O at 1.43–1.52 Å
B ×8; neighbours 3 O at 1.35–1.38 Å
B ×8; neighbours 3 O at 1.35–1.38 Å
B ×8; neighbours 3 O at 1.35–1.38 Å
Br ×8; neighbours 7 Na at 2.78–3.38 Å
O ×4; neighbours 2 B at 1.38 Å
O ×8; neighbours 2 B at 1.35–1.48 Å, 1 Na at 2.26 Å
O ×8; neighbours 2 B at 1.37–1.51 Å, 2 Na at 2.28–2.33 Å
O ×8; neighbours 2 B at 1.36–1.46 Å, 1 Na at 2.34 Å
O ×8; neighbours 2 B at 1.36–1.43 Å, 1 Na at 2.33 Å
O ×4; neighbours 2 B at 1.43 Å, 2 Na at 2.33 Å
O ×8; neighbours 2 B at 1.42–1.45 Å, 2 Na at 2.27–2.55 Å
O ×8; neighbours 2 B at 1.35–1.52 Å, 2 Na at 2.30–2.55 Å
O ×8; neighbours 2 B at 1.43 Å, 2 Na at 2.26–2.51 Å
O ×8; neighbours 2 B at 1.35–1.48 Å, 2 Na at 2.29–2.77 Å
O ×8; neighbours 2 B at 1.39 Å, 1 Na at 2.71 Å
O ×8; neighbours 2 B at 1.36–1.50 Å, 2 Na at 2.33–2.72 Å
O ×8; neighbours 2 B at 1.36–1.49 Å, 2 Na at 2.59–2.99 Å
O ×8; neighbours 2 B at 1.35–1.52 Å, 2 Na at 2.36–2.78 Å
O ×8; neighbours 2 B at 1.36–1.49 Å, 2 Na at 2.56–2.57 Å
O ×8; neighbours 2 B at 1.36–1.51 Å, 2 Na at 2.43–2.64 Å
O ×8; neighbours 2 B at 1.38 Å, 1 Na at 3.00 Å
O ×8; neighbours 2 B at 1.38–1.47 Å, 2 Na at 2.18–2.45 Å
O ×8; neighbours 2 B at 1.35–1.45 Å, 1 Na at 2.30 Å
Volume 822.6 Å³ per formula unit, formation energy -4230 kcal/mol

Mg6LaCu
Space group Amm2 (No. 38), 16 atoms in the conventional cell
Cell: a = 4.841 Å, b = 6.217 Å, c = 12.541 Å
La ×2; neighbours 14 Mg at 3.20–4.13 Å, 2 Cu at 3.23 Å, 2 La at 4.84 Å
Mg ×4; neighbours 1 Cu at 2.82 Å, 7 Mg at 2.93–3.42 Å, 2 La at 3.38 Å
Mg ×2; neighbours 8 Mg at 3.15–3.42 Å, 2 Cu at 3.23 Å, 4 La at 4.13 Å
Mg ×4; neighbours 7 Mg at 2.93–3.28 Å, 2 Cu at 2.96 Å, 2 La at 3.24–3.77 Å
Mg ×2; neighbours 8 Mg at 3.06–3.15 Å, 2 La at 3.20 Å
Cu ×2; neighbours 8 Mg at 2.82–3.23 Å, 2 La at 3.23 Å
Volume 188.7 Å³ per formula unit, formation energy 5 kcal/mol